## Crystal structures (calculated, ±4 kJ/mol per atom)

Ag4MgP4O12
Space group P1 (No. 1), 21 atoms in the conventional cell
Cell: a = 4.134 Å, b = 6.021 Å, c = 12.245 Å, α = 98.76 °, β = 93.50 °, γ = 90.43 °
Mg ×1 at 0.7191 0.4997 0.6686; neighbours 3 O at 1.97–2.25 Å
Ag ×1 at 0.7450 0.7781 0.9474; neighbours 5 O at 2.28–2.72 Å
Ag ×1 at 0.2784 0.3092 0.4990; neighbours 2 O at 2.47–2.52 Å, 1 Ag at 2.65 Å
Ag ×1 at 0.7413 0.5961 0.4671; neighbours 1 O at 2.20 Å, 1 Ag at 2.65 Å
Ag ×1 at 0.0419 0.3157 0.1282; neighbours 4 O at 2.36–2.53 Å
P ×1 at 0.6428 0.2409 0.8402; neighbours 4 O at 1.46–1.63 Å
P ×1 at 0.1172 0.9788 0.7132; neighbours 4 O at 1.46–1.62 Å
P ×1 at 0.9144 0.9739 0.2959; neighbours 4 O at 1.47–1.61 Å
P ×1 at 0.3855 0.7715 0.1485; neighbours 4 O at 1.49–1.59 Å
O ×1 at 0.8193 0.2177 0.9450; neighbours 1 P at 1.46 Å, 2 Ag at 2.36–2.67 Å
O ×1 at 0.5090 0.4600 0.8144; neighbours 1 P at 1.50 Å, 1 Mg at 2.08 Å, 1 Ag at 2.47 Å
O ×1 at 0.3787 0.0445 0.8161; neighbours 2 P at 1.59–1.61 Å
O ×1 at 0.8722 0.1873 0.7359; neighbours 2 P at 1.62 Å, 1 Mg at 2.25 Å
O ×1 at 0.9501 0.7750 0.7403; neighbours 1 P at 1.49 Å, 1 Mg at 1.97 Å, 1 Ag at 2.72 Å
O ×1 at 0.2581 0.9858 0.6071; neighbours 1 P at 1.46 Å, 1 Ag at 2.52 Å
O ×1 at 0.7721 0.9069 0.3936; neighbours 1 P at 1.47 Å, 1 Ag at 2.20 Å
O ×1 at 0.0804 0.1965 0.3042; neighbours 1 P at 1.49 Å, 2 Ag at 2.37–2.47 Å
O ×1 at 0.1502 0.7770 0.2470; neighbours 2 P at 1.59–1.61 Å
O ×1 at 0.6472 0.9642 0.1943; neighbours 2 P at 1.59 Å
O ×1 at 0.5312 0.5449 0.1334; neighbours 1 P at 1.49 Å, 2 Ag at 2.43–2.53 Å
O ×1 at 0.2234 0.8527 0.0496; neighbours 1 P at 1.50 Å, 2 Ag at 2.28–2.57 Å
Volume 300.6 Å³ per formula unit, formation energy -3647 kJ/mol

---

NaVMoO6
Space group Cm (No. 8), 18 atoms in the conventional cell
Cell: a = 9.342 Å, b = 3.664 Å, c = 7.177 Å, β = 111.25 °
Na ×2 at 0.5027 0.5000 0.0183; neighbours 6 O at 2.29–2.44 Å
V ×2 at 0.8064 0.0000 0.3538; neighbours 6 O at 1.62–2.57 Å
Mo ×2 at 0.6788 0.5000 0.6325; neighbours 6 O at 1.71–2.35 Å
O ×2 at 0.8286 0.5000 0.8570; neighbours 1 Mo at 1.71 Å, 2 Na at 2.44 Å
O ×2 at 0.6774 0.0000 0.1300; neighbours 1 V at 1.62 Å, 2 Na at 2.39 Å
O ×2 at 0.6840 0.0000 0.5532; neighbours 2 Mo at 1.92 Å, 1 V at 2.13 Å
O ×2 at 0.7964 0.5000 0.4321; neighbours 2 V at 1.93 Å, 1 Mo at 2.10 Å
O ×2 at 0.5203 0.5000 0.7024; neighbours 1 Mo at 1.73 Å, 1 Na at 2.33 Å, 1 V at 2.57 Å
O ×2 at 0.9747 0.0000 0.3220; neighbours 1 V at 1.67 Å, 1 Na at 2.29 Å, 1 Mo at 2.35 Å
Volume 114.5 Å³ per formula unit, formation energy -1933 kJ/mol

---

Li4FeC6ClO21
Space group P1 (No. 1), 132 atoms in the conventional cell
Cell: a = 9.300 Å, b = 9.302 Å, c = 22.582 Å, α = 89.20 °, β = 84.61 °, γ = 60.15 °
Li: neighbours 4 to 6 O at 1.86–2.42 Å, 0 to 1 Cl at 2.70 Å
Fe: neighbours 6 O at 1.95–2.11 Å
C: neighbours 2 O at 1.22–1.29 Å, 1 C at 1.53–1.56 Å
Cl: neighbours 3 O at 1.47–1.50 Å, 0 to 1 Li at 2.70 Å
O: neighbours 0 to 1 C at 1.22–1.29 Å, 0 to 1 Fe at 1.95–2.11 Å, 0 to 2 Li at 1.86–2.42 Å, 0 to 1 Cl at 1.47–1.50 Å, 0 to 2 O at 1.20–1.28 Å
Volume 421.4 Å³ per formula unit, formation energy -3319 kJ/mol

---

FeBiO3
Space group R3c (No. 161), 30 atoms in the conventional cell
Cell: a = 5.559 Å, c = 13.797 Å
Fe ×6 at 0.0000 0.0000 0.2211; neighbours 6 O at 1.95–2.10 Å
Bi ×6 at 0.3333 0.6667 0.1672; neighbours 6 O at 2.25–2.52 Å
O ×18 at 0.9068 0.6858 0.1184; neighbours 2 Fe at 1.95–2.10 Å, 2 Bi at 2.25–2.52 Å
Volume 61.5 Å³ per formula unit, formation energy -696 kJ/mol

---

Zr3U7O20
Space group Cm (No. 8), 60 atoms in the conventional cell
Cell: a = 30.794 Å, b = 3.777 Å, c = 6.533 Å, β = 93.83 °
Zr ×2 at 0.1015 0.5000 0.2010; neighbours 8 O at 2.21–2.27 Å
Zr ×2 at 0.3019 0.5000 0.5976; neighbours 8 O at 2.21–2.28 Å
Zr ×2 at 0.0037 0.5000 0.4984; neighbours 8 O at 2.21–2.26 Å
U ×2 at 0.1005 0.0000 0.6963; neighbours 8 O at 2.26–2.36 Å
U ×2 at 0.2019 0.0000 0.3995; neighbours 8 O at 2.30–2.39 Å
U ×2 at 0.3027 0.0000 0.0996; neighbours 8 O at 2.30–2.37 Å
U ×2 at 0.2016 0.5000 0.8992; neighbours 8 O at 2.32–2.37 Å
U ×2 at 0.4038 0.5000 0.3026; neighbours 8 O at 2.32–2.40 Å
U ×2 at 0.4023 0.0000 0.7953; neighbours 8 O at 2.32–2.41 Å
U ×2 at 0.0041 0.0000 0.0014; neighbours 8 O at 2.27–2.37 Å
O ×2 at 0.0780 0.0000 0.0342; neighbours 2 U at 2.27–2.36 Å, 2 Zr at 2.27 Å
O ×2 at 0.0291 0.5000 0.1848; neighbours 2 Zr at 2.22–2.24 Å, 2 U at 2.34 Å
O ×2 at 0.2271 0.0000 0.0755; neighbours 4 U at 2.30–2.32 Å
O ×2 at 0.1735 0.5000 0.2274; neighbours 1 Zr at 2.21 Å, 3 U at 2.34–2.36 Å
O ×2 at 0.0757 0.5000 0.5147; neighbours 2 Zr at 2.21–2.25 Å, 2 U at 2.33 Å
O ×2 at 0.0268 0.0000 0.6622; neighbours 2 Zr at 2.26 Å, 2 U at 2.26–2.37 Å
O ×2 at 0.1243 0.0000 0.3631; neighbours 2 Zr at 2.25 Å, 2 U at 2.34–2.39 Å
O ×2 at 0.3258 0.5000 0.2863; neighbours 1 Zr at 2.21 Å, 3 U at 2.33–2.40 Å
O ×2 at 0.1763 0.0000 0.7222; neighbours 4 U at 2.30–2.33 Å
O ×2 at 0.3777 0.0000 0.1254; neighbours 4 U at 2.30–2.33 Å
O ×2 at 0.2298 0.5000 0.5722; neighbours 1 Zr at 2.21 Å, 3 U at 2.33–2.36 Å
O ×2 at 0.2786 0.0000 0.4361; neighbours 2 Zr at 2.26 Å, 2 U at 2.36 Å
O ×2 at 0.1246 0.5000 0.8861; neighbours 1 Zr at 2.22 Å, 3 U at 2.35 Å
O ×2 at 0.3265 0.0000 0.7626; neighbours 2 Zr at 2.28 Å, 2 U at 2.33–2.37 Å
O ×2 at 0.4313 0.0000 0.4736; neighbours 1 Zr at 2.22 Å, 3 U at 2.32 Å
O ×2 at 0.3753 0.5000 0.6230; neighbours 1 Zr at 2.25 Å, 3 U at 2.32 Å
O ×2 at 0.2787 0.5000 0.9122; neighbours 1 Zr at 2.22 Å, 3 U at 2.34–2.37 Å
O ×2 at 0.4802 0.5000 0.3354; neighbours 2 Zr at 2.26 Å, 2 U at 2.35 Å
O ×2 at 0.4285 0.5000 0.9739; neighbours 4 U at 2.32 Å
O ×2 at 0.4806 0.0000 0.8117; neighbours 1 Zr at 2.21 Å, 3 U at 2.35–2.41 Å
Volume 379.1 Å³ per formula unit, formation energy -10771 kJ/mol

---

CeZr2O6
Space group Immm (No. 71), 18 atoms in the conventional cell
Cell: a = 3.674 Å, b = 5.176 Å, c = 10.934 Å
Ce ×2 at 0.5000 0.5000 0.0000; neighbours 8 O at 2.29–2.31 Å
Zr ×4 at 0.5000 0.5000 0.6693; neighbours 8 O at 2.18–2.23 Å
O ×4 at 0.5000 0.7375 0.5000; neighbours 2 Zr at 2.22 Å, 2 Ce at 2.29 Å
O ×8 at 0.0000 0.2575 0.6725; neighbours 3 Zr at 2.18–2.23 Å, 1 Ce at 2.31 Å
Volume 104.0 Å³ per formula unit, formation energy -3250 kJ/mol

---

Li3Sb2P3O12
Space group P2_1/c (No. 14), 80 atoms in the conventional cell
Cell: a = 9.297 Å, b = 8.747 Å, c = 15.290 Å, β = 127.14 °
Li ×4 at 0.4360 0.8294 0.2847; neighbours 5 O at 1.94–2.26 Å
Li ×4 at 0.4393 0.1902 0.3181; neighbours 4 O at 1.95–2.21 Å
Li ×4 at 0.9761 0.2914 0.7714; neighbours 4 O at 1.85–2.02 Å
Sb ×4 at 0.1532 0.5473 0.9347; neighbours 3 O at 2.01–2.07 Å
Sb ×4 at 0.2845 0.9733 0.0590; neighbours 3 O at 1.97–2.05 Å
P ×4 at 0.2609 0.5110 0.1715; neighbours 4 O at 1.52–1.58 Å
P ×4 at 0.9184 0.9956 0.8318; neighbours 4 O at 1.50–1.59 Å
P ×4 at 0.5868 0.7950 0.4947; neighbours 4 O at 1.49–1.58 Å
O ×4 at 0.4902 0.0687 0.5812; neighbours 1 P at 1.51 Å, 1 Li at 1.94 Å
O ×4 at 0.5042 0.2626 0.4583; neighbours 1 P at 1.49 Å, 1 Li at 1.95 Å
O ×4 at 0.2631 0.0303 0.1811; neighbours 1 P at 1.59 Å, 1 Sb at 2.05 Å, 2 Li at 2.21–2.26 Å
O ×4 at 0.8949 0.4685 0.8166; neighbours 1 P at 1.58 Å, 1 Li at 2.02 Å, 1 Sb at 2.07 Å
O ×4 at 0.5898 0.6662 0.4229; neighbours 1 P at 1.58 Å, 1 Sb at 1.97 Å, 1 Li at 2.21 Å
O ×4 at 0.3373 0.6662 0.1752; neighbours 1 P at 1.52 Å, 2 Li at 1.96–2.03 Å
O ×4 at 0.7872 0.8401 0.5925; neighbours 1 P at 1.58 Å, 1 Li at 1.96 Å, 1 Sb at 2.01 Å
O ×4 at 0.1636 0.4355 0.0567; neighbours 1 P at 1.55 Å, 1 Sb at 2.06 Å
O ×4 at 0.0469 0.0827 0.9430; neighbours 1 P at 1.56 Å, 1 Sb at 2.05 Å
O ×4 at 0.9981 0.8439 0.8368; neighbours 1 P at 1.50 Å, 1 Li at 1.87 Å
O ×4 at 0.8746 0.0988 0.7393; neighbours 1 P at 1.51 Å, 1 Li at 1.85 Å
O ×4 at 0.4069 0.4029 0.2580; neighbours 1 P at 1.52 Å, 2 Li at 2.02 Å
Volume 247.8 Å³ per formula unit, formation energy -4425 kJ/mol

---

MgSO4
Space group Pnma (No. 62), 24 atoms in the conventional cell
Cell: a = 8.567 Å, b = 6.630 Å, c = 4.725 Å
Mg ×4 at 0.5000 0.0000 0.0000; neighbours 6 O at 1.97–2.24 Å
S ×4 at 0.1790 0.7500 0.9769; neighbours 4 O at 1.45–1.49 Å
O ×4 at 0.6247 0.7500 0.2258; neighbours 1 S at 1.48 Å, 2 Mg at 2.24 Å
O ×4 at 0.8529 0.7500 0.5375; neighbours 1 S at 1.49 Å, 2 Mg at 2.09 Å
O ×8 at 0.1250 0.9325 0.8376; neighbours 1 S at 1.45 Å, 1 Mg at 1.97 Å
Volume 67.1 Å³ per formula unit, formation energy -1304 kJ/mol